# Median bond lengths in relaxed crystals (calculated, machine-learned potential)

| bond | neighbours | average length, median (Å) | average length, middle 80% (Å) | crystals | example |
| --- | --- | --- | --- | --- | --- |
| In(III)–I | 4 | 2.72 | 2.71–2.74 | 6 | CsInI4 |
| In(III)–I | 6 | 2.87 | 2.87–2.88 | 12 | Rb2KInI6 |

* * *

# InI3O9 polymorphs (±8 kJ/mol)

A) R-3, 191.9 Å³ per formula unit, energy above the lowest 0.0 kJ/mol
   In: 6 O at 2.13–2.15 Å
   I: 3 O at 1.81–1.82 Å
   O: 1 I at 1.81 Å
   O: 1 I at 1.82 Å, 1 In at 2.15 Å
   O: 1 I at 1.81 Å, 1 In at 2.13 Å
B) P6_3, 204.8 Å³ per formula unit, energy above the lowest 16.9 kJ/mol
   In: 6 O at 2.13 Å
   I: 3 O at 1.77–1.84 Å
   O: 1 I at 1.77 Å
   O: 1 I at 1.82 Å, 1 In at 2.13 Å
   O: 1 I at 1.84 Å, 1 In at 2.14 Å